Reactions of solids, 0 K (computed, machine-learned potential)

Rb2S + BaI2 → 2 RbI + BaS
Formation energies (eV): Rb2S -3.636; BaI2 -6.325; RbI -3.456; BaS -4.907.
ΔE = 2×(-3.456) + 1×(-4.907) − 1×(-3.636) − 1×(-6.325) ≈ -1.86 ± 0.14 eV

Sr3N2 + Sc2S3 → 3 SrS + 2 ScN
Formation energies (eV): Sr3N2 -2.96; Sc2S3 -11.07; SrS -4.97; ScN -4.27.
ΔE = 3×(-4.97) + 2×(-4.27) − 1×(-2.96) − 1×(-11.07) = -9.42 ± 0.3 eV

* * *

3 Rb2S + 2 AlI3 -> 6 RbI + Al2S3   -234 ± 9 kcal/mol
Ag2Se + MgTe -> Ag2Te + MgSe   -19 ± 3 kcal/mol
3 CaF2 + Nd2Te3 -> 3 CaTe + 2 NdF3   8 ± 10 kcal/mol
Sc2O3 + 2 NdCl3 -> 2 ScCl3 + Nd2O3   69 ± 5 kcal/mol
4 NaCl + HfI4 -> 4 NaI + HfCl4   -4 ± 2 kcal/mol
3 CaO + 2 ScCl3 -> 3 CaCl2 + Sc2O3   -124 ± 5 kcal/mol
Cs2S + BaTe -> Cs2Te + BaS   -15 ± 3 kcal/mol
3 BaCl2 + Lu2Se3 -> 3 BaSe + 2 LuCl3   78 ± 10 kcal/mol

* * *

Rb sulfides (±3 kJ/mol per atom of the compound)

- Rb2S: S per Rb 0.50, formation energy per Rb -175 kJ/mol, formation energy per S -351 kJ/mol
- RbS: S per Rb 1.00, formation energy per Rb -216 kJ/mol, formation energy per S -216 kJ/mol
- Rb2S3: S per Rb 1.50, formation energy per Rb -236 kJ/mol, formation energy per S -157 kJ/mol
- Rb2S5: S per Rb 2.50, formation energy per Rb -248 kJ/mol, formation energy per S -99 kJ/mol

Rb2S + S -> 2 RbS: -81 ± 13 kJ/mol, or -81 per S
Rb2S3 + 2 S → Rb2S5: -23 ± 20 kJ/mol, or -12 per S

* * *

Reactions of solids, 0 K

3 Rb2S + La2Se3 ⟶ 3 Rb2Se + La2S3   -123 ± 40 kJ/mol
MgI2 + CdBr2 ⟶ MgBr2 + CdI2   -45 ± 4 kJ/mol
2 Rb2S + HfCl4 ⟶ 4 RbCl + HfS2   -555 ± 20 kJ/mol
3 MgS + Nd2O3 ⟶ 3 MgO + Nd2S3   -162 ± 20 kJ/mol
2 NaCl + MgBr2 ⟶ 2 NaBr + MgCl2   -16 ± 5 kJ/mol
3 Li2S + Gd2Se3 ⟶ 3 Li2Se + Gd2S3   -32 ± 40 kJ/mol
4 Li3N + 3 ZrO2 ⟶ 6 Li2O + Zr3N4   -772 ± 80 kJ/mol
Rb2O + SrF2 ⟶ 2 RbF + SrO   -152 ± 10 kJ/mol
3 ZnO + Ga2Te3 ⟶ 3 ZnTe + Ga2O3   -196 ± 30 kJ/mol
2 ZnSe + HfCl4 ⟶ 2 ZnCl2 + HfSe2   75 ± 30 kJ/mol